# Relaxed crystal structures (computed, from a machine-learned potential, ±4 kJ/mol per atom)

### Zn2PtO4
Space group Imma (No. 74), 28 atoms in the conventional cell
Cell: a = 5.886 Å, b = 6.088 Å, c = 8.650 Å
Zn ×4; neighbours 4 O at 1.94–2.05 Å
Zn ×4; neighbours 6 O at 2.05–2.17 Å
Pt ×4; neighbours 6 O at 2.01 Å
O ×8; neighbours 3 Zn at 1.94–2.05 Å, 1 Pt at 2.01 Å
O ×8; neighbours 2 Pt at 2.02 Å, 2 Zn at 2.05–2.17 Å
Volume 77.5 Å³ per formula unit, formation energy -888 kJ/mol

---

### Pu2O3
Space group Pn-3m (No. 224), 10 atoms in the conventional cell
Cell: a = 5.388 Å
Pu ×4; neighbours 6 O at 2.33 Å
O ×6; neighbours 4 Pu at 2.33 Å
Volume 78.2 Å³ per formula unit, formation energy -1591 kJ/mol